## Relaxed crystal structures (calculated, machine-learned potential, ±1.2 kcal/mol per atom)

CeRu3C
Space group Pm-3m (No. 221), 5 atoms in the conventional cell
Cell: a = 4.146 Å
Ce ×1 at 0.0000 0.0000 0.0000
Ru ×3 at 0.0000 0.5000 0.5000
C ×1 at 0.5000 0.5000 0.5000
Volume 71.3 Å³ per formula unit, formation energy -28 kcal/mol

Mg14CuSi
Space group P-6m2 (No. 187), 16 atoms in the conventional cell
Cell: a = 6.215 Å, c = 9.968 Å
Mg ×3 at 0.3317 0.1659 0.0000
Mg ×3 at 0.3322 0.1661 0.5000
Mg ×6 at 0.4956 0.5044 0.2476
Mg ×2 at 0.0000 0.0000 0.2502
Cu ×1 at 0.3333 0.6667 0.0000
Si ×1 at 0.3333 0.6667 0.5000
Volume 333.4 Å³ per formula unit, formation energy 16 kcal/mol

K2In12Se19
Space group R-3 (No. 148), 198 atoms in the conventional cell
Cell: a = 13.807 Å, c = 34.961 Å
K ×6 at 0.6667 0.3333 0.7484
K ×6 at 0.0000 0.0000 0.9176
In ×18 at 0.1100 0.3161 0.9943
In ×18 at 0.7782 0.6487 0.8220
In ×18 at 0.1397 0.5867 0.9514
In ×18 at 0.1525 0.3747 0.8801
Se ×6 at 0.0000 0.0000 0.7515
Se ×18 at 0.2401 0.0573 0.9539
Se ×18 at 0.9254 0.4051 0.7883
Se ×18 at 0.8262 0.2994 0.6827
Se ×18 at 0.1487 0.9619 0.8418
Se ×18 at 0.2553 0.3506 0.9377
Se ×18 at 0.9122 0.6773 0.7645
Volume 961.9 Å³ per formula unit, formation energy -582 kcal/mol

KBeErF6
Space group P2_1/m (No. 11), 18 atoms in the conventional cell
Cell: a = 6.257 Å, b = 5.795 Å, c = 6.918 Å, β = 112.83 °
K ×2 at 0.9304 0.7500 0.7929
Er ×2 at 0.6145 0.7500 0.1802
Be ×2 at 0.2343 0.7500 0.4656
F ×4 at 0.2285 0.5363 0.5970
F ×2 at 0.4523 0.7500 0.4180
F ×4 at 0.3197 0.5019 0.0380
F ×2 at 0.0140 0.7500 0.2594
Volume 115.6 Å³ per formula unit, formation energy -809 kcal/mol

Nd2B2GeO8
Space group Pbcn (No. 60), 52 atoms in the conventional cell
Cell: a = 13.659 Å, b = 4.458 Å, c = 9.404 Å
Nd ×8 at 0.1404 0.9618 0.5250
Ge ×4 at 0.0000 0.4265 0.7500
B ×8 at 0.7003 0.0326 0.7049
O ×8 at 0.6927 0.0367 0.5526
O ×8 at 0.6060 0.1529 0.7662
O ×8 at 0.7185 0.7250 0.7611
O ×8 at 0.9957 0.2069 0.5996
Volume 143.1 Å³ per formula unit, formation energy -932 kcal/mol

K5CeFe2N12O24
Space group Pn-3 (No. 201), 88 atoms in the conventional cell, origin choice 2
Cell: a = 10.228 Å
K ×4 at 0.0000 0.0000 0.5000
K ×6 at 0.7500 0.2500 0.2500
Ce ×2 at 0.7500 0.7500 0.7500
Fe ×4 at 0.5000 0.5000 0.0000
N ×24 at 0.0074 0.9974 0.1883
O ×24 at 0.0331 0.7525 0.4099
O ×24 at 0.7507 0.6105 0.9756
Volume 534.9 Å³ per formula unit, formation energy -887 kcal/mol

HgMnS2
Space group R3m (No. 160), 12 atoms in the conventional cell
Cell: a = 4.064 Å, c = 19.751 Å
Mn ×3 at 0.0000 0.0000 0.5020
Hg ×3 at 0.3333 0.6667 0.6651
S ×3 at 0.3333 0.6667 0.5373
S ×3 at 0.0000 0.0000 0.3791
Volume 94.2 Å³ per formula unit, formation energy -62 kcal/mol

MgNiCr2Fe3P6O24
Space group R3 (No. 146), 111 atoms in the conventional cell
Cell: a = 8.516 Å, c = 20.477 Å
Mg ×3 at 0.0000 0.0000 0.2455
Cr ×3 at 0.0000 0.0000 0.9947
Cr ×3 at 0.0000 0.0000 0.5056
Fe ×3 at 0.0000 0.0000 0.1259
Fe ×3 at 0.0000 0.0000 0.3691
Fe ×3 at 0.0000 0.0000 0.6504
Ni ×3 at 0.0000 0.0000 0.8545
P ×9 at 0.3322 0.3718 0.4174
P ×9 at 0.9685 0.3332 0.5834
O ×9 at 0.0060 0.1886 0.3079
O ×9 at 0.4918 0.3425 0.3957
O ×9 at 0.0313 0.8121 0.8112
O ×9 at 0.1678 0.1755 0.4333
O ×9 at 0.8610 0.3346 0.5242
O ×9 at 0.1569 0.4968 0.5953
O ×9 at 0.9915 0.1650 0.5747
O ×9 at 0.2157 0.1727 0.6917
Volume 428.7 Å³ per formula unit, formation energy -1903 kcal/mol


## Relaxed crystal structure

### Zr3Ge
Space group P4_2/n (No. 86), 32 atoms in the conventional cell, origin choice 2
Cell: a = 11.042 Å, c = 5.446 Å
Zr ×8 at 0.3569 0.6677 0.7807; neighbours 2 Ge at 2.80–2.85 Å, 13 Zr at 2.98–4.22 Å
Zr ×8 at 0.7226 0.6101 0.9719; neighbours 4 Ge at 2.78–2.86 Å, 12 Zr at 3.14–4.22 Å
Zr ×8 at 0.4658 0.5701 0.2577; neighbours 3 Ge at 2.76–2.92 Å, 11 Zr at 3.06–4.10 Å
Ge ×8 at 0.7087 0.5454 0.4640; neighbours 9 Zr at 2.76–2.92 Å
Volume 83.0 Å³ per formula unit, formation energy -57 kcal/mol
Same arrangement of atoms: Nb3Si, Zr3Si, Y3Sb, Ti3As